Relaxed crystal structures (calculated, machine-learned potential, ±0.05 eV/atom)

### MgMnV5O12
Space group P1 (No. 1), 19 atoms in the conventional cell
Cell: a = 5.425 Å, b = 6.708 Å, c = 7.241 Å, α = 73.07 °, β = 70.83 °, γ = 70.44 °
Mg ×1 at 0.2726 0.2872 0.7261; neighbours 6 O at 2.07–2.18 Å
Mn ×1 at 0.2485 0.8807 0.0974; neighbours 6 O at 2.03–2.27 Å
V ×1 at 0.7473 0.0995 0.9107; neighbours 6 O at 1.91–2.04 Å
V ×1 at 0.8113 0.6511 0.7805; neighbours 4 O at 1.72–1.90 Å
V ×1 at 0.2849 0.8802 0.5895; neighbours 5 O at 1.78–2.20 Å
V ×1 at 0.7518 0.0871 0.4113; neighbours 6 O at 1.77–2.06 Å
V ×1 at 0.2012 0.3246 0.2309; neighbours 5 O at 1.64–2.55 Å
O ×1 at 0.6746 0.8101 0.9600; neighbours 2 V at 1.74–2.02 Å, 1 Mn at 2.14 Å
O ×1 at 0.8331 0.3801 0.8305; neighbours 2 V at 1.72–1.97 Å, 1 Mg at 2.18 Å
O ×1 at 0.1565 0.9871 0.8116; neighbours 2 V at 1.78–2.04 Å, 1 Mn at 2.15 Å, 1 Mg at 2.17 Å
O ×1 at 0.6541 0.8017 0.5632; neighbours 3 V at 1.85–2.06 Å
O ×1 at 0.6866 0.1490 0.6531; neighbours 2 V at 1.81–1.91 Å, 1 Mg at 2.07 Å
O ×1 at 0.1818 0.6194 0.6932; neighbours 2 V at 1.86–1.88 Å, 1 Mg at 2.07 Å
O ×1 at 0.8653 0.3643 0.2926; neighbours 2 V at 1.67–2.02 Å
O ×1 at 0.1444 0.9438 0.3830; neighbours 3 V at 1.78–2.55 Å, 1 Mn at 2.09 Å
O ×1 at 0.3448 0.2049 0.4501; neighbours 3 V at 1.85–2.20 Å, 1 Mg at 2.11 Å
O ×1 at 0.7972 0.0401 0.1722; neighbours 2 V at 1.77–1.91 Å, 1 Mn at 2.27 Å
O ×1 at 0.2573 0.5645 0.1515; neighbours 1 V at 1.64 Å, 1 Mn at 2.03 Å
O ×1 at 0.3368 0.2023 0.0146; neighbours 2 V at 1.80–2.04 Å, 1 Mg at 2.11 Å, 1 Mn at 2.23 Å
Volume 229.6 Å³ per formula unit, formation energy −2.458 eV/atom

---

### Mg5Si9
Space group P1 (No. 1), 28 atoms in the conventional cell
Cell: a = 7.203 Å, b = 7.309 Å, c = 11.011 Å, α = 87.43 °, β = 79.06 °, γ = 62.58 °
Mg ×1 at 0.4750 0.4995 0.7333; neighbours 5 Si at 2.77–2.96 Å, 6 Mg at 3.16–3.37 Å
Mg ×1 at 0.0264 0.8070 0.3547; neighbours 5 Si at 2.69–2.96 Å, 4 Mg at 3.08–3.34 Å
Mg ×1 at 0.7758 0.5981 0.5051; neighbours 7 Si at 2.76–3.10 Å, 5 Mg at 3.08–3.40 Å
Mg ×1 at 0.2177 0.2951 0.3573; neighbours 7 Si at 2.73–2.90 Å, 5 Mg at 3.09–3.49 Å
Mg ×1 at 0.2938 0.8851 0.5409; neighbours 6 Si at 2.75–3.10 Å, 5 Mg at 3.03–3.43 Å
Mg ×1 at 0.5395 0.1130 0.5802; neighbours 5 Si at 2.67–3.15 Å, 4 Mg at 3.03–3.49 Å
Mg ×1 at 0.3754 0.6550 0.0329; neighbours 7 Si at 2.74–3.12 Å, 4 Mg at 3.03–3.44 Å
Mg ×1 at 0.8012 0.2531 0.9116; neighbours 6 Si at 2.72–3.10 Å, 3 Mg at 3.10–3.21 Å
Mg ×1 at 0.1179 0.0869 0.1530; neighbours 5 Si at 2.71–2.98 Å, 3 Mg at 3.03–3.14 Å
Mg ×1 at 0.0551 0.4968 0.9215; neighbours 10 Si at 2.76–3.08 Å, 3 Mg at 3.10–3.44 Å
Si ×1 at 0.6313 0.1939 0.2116; neighbours 5 Si at 2.42–2.65 Å, 1 Mg at 2.87 Å
Si ×1 at 0.6243 0.8499 0.9749; neighbours 3 Si at 2.42–2.49 Å, 2 Mg at 2.74–2.95 Å
Si ×1 at 0.8712 0.2232 0.3970; neighbours 2 Si at 2.37–2.42 Å, 4 Mg at 2.73–2.86 Å
Si ×1 at 0.9552 0.8383 0.6933; neighbours 4 Si at 2.39–2.45 Å, 1 Mg at 2.84 Å
Si ×1 at 0.0023 0.5794 0.1788; neighbours 3 Si at 2.39–2.44 Å, 4 Mg at 2.69–3.12 Å
Si ×1 at 0.0310 0.3499 0.6899; neighbours 4 Si at 2.37–2.49 Å, 3 Mg at 2.88–2.97 Å
Si ×1 at 0.7582 0.4702 0.1247; neighbours 3 Si at 2.41–2.65 Å, 4 Mg at 2.78–2.86 Å
Si ×1 at 0.4698 0.1847 0.8863; neighbours 3 Si at 2.37–2.42 Å, 3 Mg at 2.72–2.80 Å
Si ×1 at 0.4522 0.7409 0.2632; neighbours 3 Si at 2.37–2.46 Å, 4 Mg at 2.85–3.10 Å
Si ×1 at 0.8672 0.1724 0.6118; neighbours 3 Si at 2.37–2.40 Å, 4 Mg at 2.67–3.09 Å
Si ×1 at 0.1239 0.8492 0.8581; neighbours 3 Si at 2.38–2.46 Å, 4 Mg at 2.78–2.87 Å
Si ×1 at 0.8963 0.8923 0.0628; neighbours 4 Si at 2.44–2.54 Å, 4 Mg at 2.89–3.02 Å
Si ×1 at 0.5033 0.4544 0.3882; neighbours 4 Si at 2.37–2.51 Å, 3 Mg at 2.87–3.15 Å
Si ×1 at 0.2778 0.0697 0.7853; neighbours 3 Si at 2.37 Å, 4 Mg at 2.76–3.10 Å
Si ×1 at 0.7306 0.6729 0.7714; neighbours 3 Si at 2.41–2.45 Å, 3 Mg at 2.77–2.94 Å
Si ×1 at 0.3438 0.3009 0.0989; neighbours 3 Si at 2.38–2.42 Å, 4 Mg at 2.71–2.96 Å
Si ×1 at 0.1997 0.5365 0.5555; neighbours 3 Si at 2.43–2.49 Å, 6 Mg at 2.81–3.03 Å
Si ×1 at 0.5844 0.9319 0.3575; neighbours 2 Si at 2.38–2.55 Å, 5 Mg at 2.73–2.87 Å
Volume 252.3 Å³ per formula unit, formation energy 0.161 eV/atom

---

### CsMg14Si
Space group Cm (No. 8), 32 atoms in the conventional cell
Cell: a = 10.490 Å, b = 6.492 Å, c = 12.178 Å, β = 102.18 °
Cs ×2 at 0.5017 0.0000 0.0021; neighbours 17 Mg at 3.61–4.76 Å, 2 Si at 3.62 Å
Mg ×2 at 0.8687 0.0000 0.4719; neighbours 12 Mg at 3.17–3.35 Å
Mg ×4 at 0.1341 0.7508 0.5395; neighbours 12 Mg at 3.10–3.33 Å
Mg ×2 at 0.6706 0.5000 0.0418; neighbours 1 Si at 2.68 Å, 5 Mg at 3.05–3.44 Å, 3 Cs at 3.61–3.68 Å
Mg ×2 at 0.8652 0.5000 0.4664; neighbours 12 Mg at 3.12–3.32 Å
Mg ×2 at 0.8527 0.0000 0.0430; neighbours 1 Si at 2.67 Å, 5 Mg at 3.03–3.43 Å, 3 Cs at 3.61–3.68 Å
Mg ×4 at 0.9247 0.7340 0.6959; neighbours 1 Si at 2.67 Å, 10 Mg at 3.04–3.45 Å, 1 Cs at 3.95 Å
Mg ×4 at 0.8101 0.7512 0.2427; neighbours 10 Mg at 3.03–3.26 Å, 2 Cs at 4.20 Å
Mg ×2 at 0.7063 0.0000 0.7698; neighbours 1 Si at 2.74 Å, 9 Mg at 3.15–3.36 Å, 1 Cs at 3.90 Å
Mg ×2 at 0.5780 0.0000 0.3180; neighbours 10 Mg at 3.10–3.26 Å, 1 Cs at 3.76 Å
Mg ×2 at 0.6795 0.5000 0.7691; neighbours 1 Si at 2.74 Å, 9 Mg at 3.15–3.34 Å, 1 Cs at 3.93 Å
Mg ×2 at 0.5734 0.5000 0.2947; neighbours 12 Mg at 3.15–3.44 Å, 2 Cs at 4.76 Å
Si ×2 at 0.9667 0.0000 0.8667; neighbours 6 Mg at 2.67–2.74 Å, 2 Cs at 3.62 Å
Volume 405.4 Å³ per formula unit, formation energy 0.078 eV/atom

---

### La2HgPb
Space group P4/mmm (No. 123), 4 atoms in the conventional cell
Cell: a = 5.286 Å, c = 4.241 Å
La ×2 at 0.5000 0.0000 0.0000; neighbours 4 Hg at 3.39 Å, 4 Pb at 3.39 Å, 6 La at 3.74–4.24 Å
Hg ×1 at 0.5000 0.5000 0.5000; neighbours 8 La at 3.39 Å
Pb ×1 at 0.0000 0.0000 0.5000; neighbours 8 La at 3.39 Å
Volume 118.5 Å³ per formula unit, formation energy −0.696 eV/atom
Same arrangement of atoms: Y2ZnPb, LiY2In, LiY2Pb

---

### PbHI3
Space group P1 (No. 1), 5 atoms in the conventional cell
Cell: a = 5.782 Å, b = 5.796 Å, c = 6.513 Å, α = 89.97 °, β = 89.82 °, γ = 89.95 °
H ×1 at 0.4987 0.5102 0.5134
Pb ×1 at 0.9989 0.9970 0.9160; neighbours 6 I at 2.78–3.73 Å
I ×1 at 0.9984 0.4965 0.0395; neighbours 2 Pb at 3.00 Å
I ×1 at 0.0055 0.0011 0.4888; neighbours 2 Pb at 2.78–3.73 Å
I ×1 at 0.4985 0.9953 0.0423; neighbours 2 Pb at 3.01 Å
Volume 218.3 Å³ per formula unit, formation energy 0.338 eV/atom

---

### K3Na26In48
Space group Pm-3n (No. 223), 154 atoms in the conventional cell
Cell: a = 15.913 Å
K ×6 at 0.5000 0.5000 0.0000; neighbours 12 In at 3.83–4.07 Å, 8 Na at 3.87–3.98 Å
Na ×16 at 0.6903 0.3097 0.3097; neighbours 4 Na at 3.29–3.58 Å, 12 In at 3.45–3.71 Å
Na ×24 at 0.6346 0.5000 0.2029; neighbours 10 In at 3.21–3.67 Å, 3 Na at 3.58–3.71 Å, 1 K at 3.87 Å
Na ×6 at 0.0000 0.7500 0.5000; neighbours 8 In at 3.30 Å, 4 Na at 3.71 Å, 2 K at 3.98 Å
Na ×6 at 0.2500 0.0000 0.5000; neighbours 12 In at 3.17–3.37 Å, 2 K at 3.98 Å
In ×48 at 0.1662 0.8300 0.5946; neighbours 5 In at 3.01–3.16 Å, 6 Na at 3.21–3.53 Å, 1 K at 4.07 Å
In ×24 at 0.0934 0.0000 0.1543; neighbours 6 In at 2.87–3.03 Å, 5 Na at 3.26–3.46 Å
In ×24 at 0.6613 0.1786 0.5000; neighbours 5 In at 2.87–3.13 Å, 6 Na at 3.17–3.71 Å, 1 K at 3.83 Å
Volume 2014.7 Å³ per formula unit, formation energy −0.193 eV/atom
Same arrangement of atoms: Cs3Na26In48

---

### LiFeH5P2O9
Space group Pna2_1 (No. 33), 72 atoms in the conventional cell
Cell: a = 14.801 Å, b = 6.619 Å, c = 7.734 Å
Li ×4 at 0.0670 0.2561 0.7403; neighbours 3 O at 1.91–2.02 Å
Fe ×4 at 0.1860 0.9357 0.2524; neighbours 6 O at 2.02–2.39 Å
P ×4 at 0.1371 0.6412 0.9352; neighbours 4 O at 1.49–1.59 Å
P ×4 at 0.1401 0.6273 0.5623; neighbours 4 O at 1.50–1.62 Å
H ×4 at 0.0100 0.4914 0.9862; neighbours 1 O at 1.03 Å
H ×4 at 0.0963 0.2786 0.3564; neighbours 1 O at 0.97 Å
H ×4 at 0.0938 0.2724 0.1547; neighbours 1 O at 0.97 Å
H ×4 at 0.2151 0.1131 0.8573; neighbours 1 O at 0.98 Å
H ×4 at 0.2173 0.1102 0.6508; neighbours 1 O at 0.98 Å
O ×4 at 0.0729 0.4484 0.9428; neighbours 1 H at 1.03 Å, 1 P at 1.59 Å, 1 Li at 2.02 Å
O ×4 at 0.0779 0.4430 0.5535; neighbours 1 P at 1.53 Å, 1 Li at 1.91 Å
O ×4 at 0.0965 0.1888 0.2569; neighbours 2 H at 0.97 Å, 1 Fe at 2.14 Å
O ×4 at 0.1205 0.7325 0.7474; neighbours 2 P at 1.59–1.62 Å
O ×4 at 0.1136 0.7826 0.4308; neighbours 1 P at 1.50 Å, 1 Fe at 2.02 Å
O ×4 at 0.1052 0.7933 0.0629; neighbours 1 P at 1.49 Å, 1 Fe at 2.11 Å
O ×4 at 0.1973 0.1862 0.7524; neighbours 2 H at 0.98 Å, 1 Li at 1.99 Å, 1 Fe at 2.39 Å
O ×4 at 0.2325 0.5685 0.9479; neighbours 1 P at 1.50 Å, 1 Fe at 2.12 Å
O ×4 at 0.2386 0.5682 0.5603; neighbours 1 P at 1.51 Å, 1 Fe at 2.05 Å
Volume 189.4 Å³ per formula unit, formation energy −1.848 eV/atom

---

### V4O5F7
Space group P1 (No. 1), 16 atoms in the conventional cell
Cell: a = 5.095 Å, b = 5.251 Å, c = 8.852 Å, α = 73.39 °, β = 89.99 °, γ = 61.17 °
V ×1 at 0.2511 0.4869 0.7375; neighbours 3 O at 1.63–1.99 Å, 3 F at 1.91–2.01 Å
V ×1 at 0.4794 0.9968 0.4993; neighbours 3 O at 1.64–1.99 Å, 3 F at 1.93–1.96 Å
V ×1 at 0.7895 0.4965 0.2384; neighbours 2 O at 1.63–1.66 Å, 4 F at 1.91–2.05 Å
V ×1 at 0.0276 0.0091 0.9967; neighbours 2 O at 1.62–2.16 Å, 4 F at 1.90–1.95 Å
O ×1 at 0.2801 0.2918 0.6190; neighbours 2 V at 1.63–1.99 Å
O ×1 at 0.1635 0.2328 0.9218; neighbours 2 V at 1.62–1.99 Å
O ×1 at 0.1515 0.2671 0.3216; neighbours 2 V at 1.66–1.93 Å
O ×1 at 0.8091 0.7431 0.0853; neighbours 2 V at 1.63–2.16 Å
O ×1 at 0.3380 0.7824 0.5876; neighbours 2 V at 1.64–1.96 Å
F ×1 at 0.6658 0.2458 0.4157; neighbours 2 V at 1.95–2.05 Å
F ×1 at 0.6750 0.2389 0.8304; neighbours 2 V at 1.93 Å
F ×1 at 0.2266 0.7192 0.8872; neighbours 2 V at 1.91–2.01 Å
F ×1 at 0.8268 0.7766 0.6734; neighbours 2 V at 1.91–1.96 Å
F ×1 at 0.7160 0.7414 0.3762; neighbours 2 V at 1.93 Å
F ×1 at 0.7735 0.2390 0.1284; neighbours 2 V at 1.91–1.95 Å
F ×1 at 0.3267 0.7327 0.1815; neighbours 2 V at 1.90–2.04 Å
Volume 196.1 Å³ per formula unit, formation energy −2.757 eV/atom